Median bond lengths in relaxed crystals (calculated)

| bond | neighbours | average length, median (Å) | average length, middle 80% (Å) | crystals | example |
| --- | --- | --- | --- | --- | --- |
| Be–S | 4 | 2.10 | 2.09–2.16 | 19 | BeLa3LuS7 |
| Mg–S | 4 | 2.43 | 2.40–2.49 | 406 | MgHo2S4 |
| Ca–S | 4 | 2.69 | 2.61–2.70 | 11 | CaV2S4 |

Reactions of solids, 0 K

2 BeS + HfO2 ⟶ 2 BeO + HfS2
Formation energies (kJ/mol): BeS -258; HfO2 -1122; BeO -611; HfS2 -515.
ΔE = 2×(-611) + 1×(-515) − 2×(-258) − 1×(-1122) = -99 ± 15 kJ/mol

3 Rb2Se + 2 NdCl3 ⟶ 6 RbCl + Nd2Se3
Formation energies (kJ/mol): Rb2Se -361.6; NdCl3 -1037.6; RbCl -436.0; Nd2Se3 -1063.9.
ΔE = 6×(-436.0) + 1×(-1063.9) − 3×(-361.6) − 2×(-1037.6) ≈ -520 ± 50 kJ/mol

3 NaBr + LuCl3 ⟶ 3 NaCl + LuBr3
Formation energies (kJ/mol): NaBr -355.1; LuCl3 -953.2; NaCl -412.8; LuBr3 -768.2.
ΔE = 3×(-412.8) + 1×(-768.2) − 3×(-355.1) − 1×(-953.2) ≈ 12 ± 7 kJ/mol

3 BaTe + 2 LuCl3 ⟶ 3 BaCl2 + Lu2Te3
Formation energies (kJ/mol): BaTe -405.51; LuCl3 -953.22; BaCl2 -865.07; Lu2Te3 -761.08.
ΔE = 3×(-865.07) + 1×(-761.08) − 3×(-405.51) − 2×(-953.22) ≈ -233 ± 40 kJ/mol

3 KF + YBr3 ⟶ 3 KBr + YF3
Formation energies (kJ/mol): KF -568; YBr3 -834; KBr -387; YF3 -1734.
ΔE = 3×(-387) + 1×(-1734) − 3×(-568) − 1×(-834) = -357 ± 7 kJ/mol

2 MgTe + ZrSe2 ⟶ 2 MgSe + ZrTe2
Formation energies (kJ/mol): MgTe -208; ZrSe2 -440; MgSe -294; ZrTe2 -297.
ΔE = 2×(-294) + 1×(-297) − 2×(-208) − 1×(-440) = -29 ± 20 kJ/mol

BeS + MgSe = BeSe + MgS   11 ± 12 kJ/mol
3 SrF2 + 2 YI3 = 3 SrI2 + 2 YF3   -213 ± 12 kJ/mol
3 Li2S + 2 LaBr3 = 6 LiBr + La2S3   -158 ± 40 kJ/mol
Cs2Te + CdF2 = 2 CsF + CdTe   -153 ± 17 kJ/mol
3 MgBr2 + 2 LuF3 = 3 MgF2 + 2 LuBr3   -16 ± 12 kJ/mol
2 LiF + Cs2O = Li2O + 2 CsF   -133 ± 11 kJ/mol
2 Al2Te3 + 3 ZrS2 = 2 Al2S3 + 3 ZrTe2   -109 ± 60 kJ/mol
2 SrF2 + HfI4 = 2 SrI2 + HfF4   -117 ± 8 kJ/mol
3 CaO + Nd2Se3 = 3 CaSe + Nd2O3   -177 ± 30 kJ/mol
2 SrTe + HfCl4 = 2 SrCl2 + HfTe2   -178 ± 30 kJ/mol

BeS + MgTe = BeTe + MgS
Formation energies (kcal/mol): BeS -62; MgTe -50; BeTe -26; MgS -81.
ΔE = 1×(-26) + 1×(-81) − 1×(-62) − 1×(-50) = 5 ± 3 kcal/mol

Rb2S + CdTe = Rb2Te + CdS
Formation energies (kcal/mol): Rb2S -83.8; CdTe -24.5; Rb2Te -81.1; CdS -36.9.
ΔE = 1×(-81.1) + 1×(-36.9) − 1×(-83.8) − 1×(-24.5) ≈ -10 ± 3 kcal/mol

Mixtures of solids and their lowest-energy products at 0 K

BeS + Tb2S3: no products of lower energy found
2 Sb2O5 + Os → OsO2 + 4 SbO2   -22 ± 7 kcal/mol

BeS + PtS: no products of lower energy found

TmCl3 + GaCl3: no products of lower energy found

InF3 + Nd -> In + NdF3
Formation energies (kcal/mol): InF3 -253.5; Nd 0.0; In 0.0; NdF3 -406.1.
ΔE = 1×(0.0) + 1×(-406.1) − 1×(-253.5) − 1×(0.0) ≈ -153 ± 2 kcal/mol

LuF3 + Ag: no products of lower energy found

RuBr3 + OsBr4: no products of lower energy found

In2O3 + 2 Gd -> 2 In + Gd2O3
Formation energies (kcal/mol): In2O3 -222; Gd 0; In 0; Gd2O3 -440.
ΔE = 2×(0) + 1×(-440) − 1×(-222) − 2×(0) = -218 ± 3 kcal/mol

5 Sm2S3 + 4 PdS2 -> 4 PdS + Sm10S19
Formation energies (kcal/mol): Sm2S3 -275.35; PdS2 -22.53; PdS -20.32; Sm10S19 -1406.31.
ΔE = 4×(-20.32) + 1×(-1406.31) − 5×(-275.35) − 4×(-22.53) ≈ -21 ± 19 kcal/mol

SnCl2 + Zn -> Sn + ZnCl2
Formation energies (kcal/mol): SnCl2 -79.8; Zn 0.0; Sn 0.0; ZnCl2 -100.4.
ΔE = 1×(0.0) + 1×(-100.4) − 1×(-79.8) − 1×(0.0) ≈ -21 ± 1.8 kcal/mol

RhI3 + TlI3: no products of lower energy found

Rb2S + Sc2S3: no products of lower energy found

BeS + K2S: no products of lower energy found

3 IrSe2 + 4 Tb -> 3 Ir + 2 Tb2Se3
Formation energies (kcal/mol): IrSe2 -27; Tb 0; Ir 0; Tb2Se3 -250.
ΔE = 3×(0) + 2×(-250) − 3×(-27) − 4×(0) = -419 ± 11 kcal/mol

TbF3 + Ti: no products of lower energy found

DyF3 + Ni: no products of lower energy found

Reactions of solids, 0 K

2 BeS + ZrCl4 = 2 BeCl2 + ZrS2   -1 ± 5 kcal/mol
3 Cs2Te + 2 GdCl3 = 6 CsCl + Gd2Te3   -86 ± 12 kcal/mol
KBr + AgCl = KCl + AgBr   -4 ± 0.7 kcal/mol
3 SrTe + 2 AlI3 = 3 SrI2 + Al2Te3   -48 ± 10 kcal/mol